# Crystal structures of Ca8Mn8O23 (computed, ±30 kJ/mol)

a) P1, 415.7 Å³ per formula unit, relative energy 0.0 kJ/mol; a = 7.447 Å, b = 7.454 Å, c = 7.489 Å, α = 89.8 °, β = 90.0 °, γ = 89.9 °
   Ca: 10 to 12 O at 2.26–3.13 Å
   Mn: 5 to 6 O at 1.77–1.95 Å
   O: 2 Mn at 1.77–1.95 Å, 3 to 4 Ca at 2.26–3.13 Å
b) P1, 416.9 Å³ per formula unit, relative energy 10.8 kJ/mol; a = 10.520 Å, b = 10.609 Å, c = 14.944 Å, α = 90.0 °, β = 90.2 °, γ = 90.2 °
   Ca: 8 to 12 O at 2.22–3.15 Å
   Mn: 4 to 6 O at 1.81–2.05 Å
   O: 2 Mn at 1.81–2.05 Å, 3 to 4 Ca at 2.22–3.15 Å

* * *

# CaLN2 in R-3m (No. 166): L = Hf, Re, Os and Ir (±0.05 eV per atom)

| compound | a (Å) | c (Å) | L–N distance (Å) | formation energy (eV per formula unit) |
| --- | --- | --- | --- | --- |
| CaHfN2 | 3.280 | 16.719 | 2.24 | -6.88 |
| CaReN2 | 3.117 | 16.131 | 2.13 | -1.65 |
| CaOsN2 | 3.199 | 15.484 | 2.12 | -0.59 |
| CaIrN2 | 3.245 | 15.047 | 2.12 | -0.77 |

* * *

# Reactions of solids, 0 K

Ca3N2 + 3 GaN = Ca3Ga3N5
Formation energies (kcal/mol): Ca3N2 -97.2; GaN -31.5; Ca3Ga3N5 -201.8.
ΔE = 1×(-201.8) − 1×(-97.2) − 3×(-31.5) ≈ -10 ± 9 kcal/mol

5 Na2O + As2O5 = 2 Na5AsO5
Formation energies (kcal/mol): Na2O -98.9; As2O5 -218.1; Na5AsO5 -464.5.
ΔE = 2×(-464.5) − 5×(-98.9) − 1×(-218.1) ≈ -216 ± 8 kcal/mol

In2S3 + Al2S3 = 2 AlInS3
Formation energies (kcal/mol): In2S3 -85.5; Al2S3 -152.5; AlInS3 -119.3.
ΔE = 2×(-119.3) − 1×(-85.5) − 1×(-152.5) ≈ -1 ± 5 kcal/mol

InI3 + CsI = CsInI4
Formation energies (kcal/mol): InI3 -53.5; CsI -83.2; CsInI4 -146.8.
ΔE = 1×(-146.8) − 1×(-53.5) − 1×(-83.2) ≈ -10 ± 1 kcal/mol

3 CsCl + 2 CaCl2 = Cs3Ca2Cl7
Formation energies (kcal/mol): CsCl -106.1; CaCl2 -191.4; Cs3Ca2Cl7 -718.5.
ΔE = 1×(-718.5) − 3×(-106.1) − 2×(-191.4) ≈ -17 ± 2 kcal/mol

LaN + GdN = LaGdN2
Formation energies (kcal/mol): LaN -65; GdN -81; LaGdN2 -143.
ΔE = 1×(-143) − 1×(-65) − 1×(-81) = 3 ± 3 kcal/mol

As2O5 + 2 NiO = Ni2As2O7
Formation energies (kcal/mol): As2O5 -218; NiO -57; Ni2As2O7 -364.
ΔE = 1×(-364) − 1×(-218) − 2×(-57) = -32 ± 4 kcal/mol

BaO + 3 PbO = BaPb3O4
Formation energies (kcal/mol): BaO -132; PbO -52; BaPb3O4 -301.
ΔE = 1×(-301) − 1×(-132) − 3×(-52) = -13 ± 3 kcal/mol

* * *

# Relaxed crystal structures

### Li4Ca2MgSi2N6
Space group C2/m (No. 12), 30 atoms in the conventional cell
Cell: a = 5.867 Å, b = 9.761 Å, c = 5.580 Å, β = 94.75 °
Li ×8 at 0.8396 0.8285 0.8758; neighbours 4 N at 2.11–2.17 Å
Ca ×4 at 0.0000 0.3225 0.5000; neighbours 6 N at 2.42–2.52 Å
Mg ×2 at 0.5000 0.5000 0.5000; neighbours 4 N at 2.19 Å
Si ×4 at 0.1790 0.5000 0.1323; neighbours 4 N at 1.74–1.82 Å, 1 Si at 2.47 Å
N ×4 at 0.8779 0.5000 0.1882; neighbours 2 Si at 1.79–1.82 Å, 2 Li at 2.12 Å, 2 Ca at 2.52 Å
N ×8 at 0.3223 0.3559 0.2482; neighbours 1 Si at 1.74 Å, 3 Li at 2.11–2.17 Å, 1 Mg at 2.19 Å, 2 Ca at 2.42–2.47 Å
Volume 159.2 Å³ per formula unit, formation energy -16.46 eV per formula unit

### Na3H11SiO9
Space group Pbca (No. 61), 192 atoms in the conventional cell
Cell: a = 10.909 Å, b = 12.847 Å, c = 11.578 Å
Na ×8 at 0.1312 0.8705 0.3265; neighbours 7 O at 2.34–2.79 Å
Na ×8 at 0.1070 0.0823 0.1819; neighbours 6 O at 2.27–2.63 Å
Na ×8 at 0.8758 0.1768 0.3352; neighbours 7 O at 2.32–2.93 Å
Si ×8 at 0.1234 0.1309 0.4801; neighbours 4 O at 1.61–1.68 Å
H ×8 at 0.0068 0.7217 0.4249; neighbours 1 O at 0.98 Å
H ×8 at 0.1296 0.6589 0.4054; neighbours 1 O at 1.00 Å
H ×8 at 0.1587 0.2571 0.3149; neighbours 1 O at 0.99 Å
H ×8 at 0.1489 0.3072 0.1917; neighbours 1 O at 0.99 Å
H ×8 at 0.1976 0.5269 0.3291; neighbours 1 O at 0.97 Å
H ×8 at 0.1552 0.4667 0.2106; neighbours 1 O at 0.98 Å
H ×8 at 0.3055 0.8395 0.4843; neighbours 1 O at 1.00 Å
H ×8 at 0.2578 0.9604 0.4946; neighbours 1 O at 0.99 Å
H ×8 at 0.8656 0.3966 0.4254; neighbours 1 O at 1.00 Å
H ×8 at 0.9961 0.3511 0.3972; neighbours 1 O at 0.98 Å
H ×8 at 0.9978 0.0042 0.3932; neighbours 1 O at 1.00 Å
O ×8 at 0.0439 0.0700 0.3760; neighbours 1 H at 1.00 Å, 1 Si at 1.68 Å, 3 Na at 2.34–2.79 Å
O ×8 at 0.2653 0.0945 0.4672; neighbours 1 Si at 1.62 Å
O ×8 at 0.0705 0.1021 0.6064; neighbours 1 Si at 1.61 Å, 1 Na at 2.36 Å
O ×8 at 0.0978 0.2528 0.4503; neighbours 1 Si at 1.63 Å, 1 Na at 2.93 Å
O ×8 at 0.0595 0.6931 0.3641; neighbours 2 H at 0.98–1.00 Å, 3 Na at 2.37–2.45 Å
O ×8 at 0.1977 0.2576 0.2377; neighbours 2 H at 0.99 Å, 3 Na at 2.36–2.58 Å
O ×8 at 0.2182 0.5085 0.2499; neighbours 2 H at 0.97 Å, 3 Na at 2.27–2.59 Å
O ×8 at 0.2383 0.8870 0.5107; neighbours 2 H at 0.99–1.00 Å, 3 Na at 2.32–2.63 Å
O ×8 at 0.9308 0.3947 0.3652; neighbours 2 H at 0.98–1.00 Å, 3 Na at 2.34–2.88 Å
Volume 202.8 Å³ per formula unit, formation energy -37.78 eV per formula unit

### Ba2LuNbO6
Space group Fm-3m (No. 225), 40 atoms in the conventional cell
Cell: a = 8.344 Å
Ba ×8 at 0.7500 0.7500 0.7500; neighbours 12 O at 2.95 Å
Lu ×4 at 0.5000 0.5000 0.5000; neighbours 6 O at 2.19 Å
Nb ×4 at 0.0000 0.5000 0.5000; neighbours 6 O at 1.99 Å
O ×24 at 0.5000 0.7619 0.5000; neighbours 1 Nb at 1.99 Å, 1 Lu at 2.19 Å, 4 Ba at 2.95 Å
Volume 145.2 Å³ per formula unit, formation energy -34.70 eV per formula unit
Same arrangement of atoms: Cs2LiSbF6, Sr2HfWO6, Cs2CuBiI6, Rb2YAuI6